# Crystal structures (calculated, machine-learned potential, ±5 kJ/mol per atom)

CeYC4
Space group C2/m (No. 12), 12 atoms in the conventional cell
Cell: a = 7.406 Å, b = 3.729 Å, c = 7.286 Å, β = 118.50 °
Ce ×2 at 0.5000 0.0000 0.5000; neighbours 10 C at 2.58–2.78 Å, 6 Ce at 3.73–4.15 Å, 6 Y at 3.76–4.09 Å
Y ×2 at 0.5000 0.5000 0.0000; neighbours 10 C at 2.45–2.71 Å, 6 Y at 3.73–4.15 Å, 6 Ce at 3.76–4.09 Å
C ×4 at 0.7023 0.5000 0.8150; neighbours 1 C at 1.29 Å, 3 Y at 2.45–2.71 Å, 2 Ce at 2.78 Å
C ×4 at 0.1925 0.5000 0.2846; neighbours 1 C at 1.29 Å, 3 Ce at 2.58–2.78 Å, 2 Y at 2.64 Å
Volume 88.4 Å³ per formula unit, formation energy -198 kJ/mol

LiMg4SnO8
Space group P1 (No. 1), 28 atoms in the conventional cell
Cell: a = 5.905 Å, b = 6.040 Å, c = 9.879 Å, α = 88.85 °, β = 89.09 °, γ = 61.50 °
Li ×1 at 0.9686 0.9773 0.1889; neighbours 4 O at 1.86–1.98 Å
Li ×1 at 0.0327 0.0887 0.6511; neighbours 4 O at 1.87–2.48 Å
Mg ×1 at 0.3784 0.8525 0.4024; neighbours 5 O at 1.99–2.05 Å
Mg ×1 at 0.8167 0.3582 0.3952; neighbours 6 O at 1.96–2.23 Å
Mg ×1 at 0.6598 0.1661 0.9213; neighbours 6 O at 1.99–2.19 Å
Mg ×1 at 0.8815 0.7857 0.4304; neighbours 5 O at 1.95–2.05 Å
Mg ×1 at 0.2074 0.6522 0.8952; neighbours 6 O at 2.01–2.19 Å
Mg ×1 at 0.1767 0.1563 0.8929; neighbours 6 O at 2.00–2.36 Å
Mg ×1 at 0.6638 0.6663 0.0894; neighbours 4 O at 1.97–1.99 Å
Mg ×1 at 0.3588 0.3303 0.5874; neighbours 4 O at 1.94–1.98 Å
Sn ×1 at 0.6429 0.6678 0.6702; neighbours 6 O at 2.00–2.25 Å
Sn ×1 at 0.2883 0.3268 0.1595; neighbours 6 O at 2.04–2.09 Å
O ×1 at 0.0156 0.4734 0.0094; neighbours 3 Mg at 1.99–2.19 Å, 1 Sn at 2.06 Å
O ×1 at 0.4614 0.0237 0.0332; neighbours 3 Mg at 1.98–2.05 Å, 1 Sn at 2.05 Å
O ×1 at 0.9823 0.4920 0.5557; neighbours 3 Mg at 1.98–2.23 Å, 1 Sn at 2.09 Å, 1 Li at 2.48 Å
O ×1 at 0.4884 0.4697 0.0465; neighbours 3 Mg at 1.97–2.11 Å, 1 Sn at 2.07 Å
O ×1 at 0.5540 0.9713 0.5373; neighbours 3 Mg at 1.98–2.04 Å, 1 Sn at 2.09 Å
O ×1 at 0.5041 0.5379 0.5175; neighbours 3 Mg at 1.94–2.03 Å, 1 Sn at 2.06 Å
O ×1 at 0.7077 0.6770 0.2878; neighbours 4 Mg at 1.99–2.05 Å
O ×1 at 0.3760 0.3359 0.7863; neighbours 4 Mg at 1.97–2.19 Å
O ×1 at 0.6285 0.2191 0.2655; neighbours 1 Li at 1.98 Å, 1 Sn at 2.09 Å, 1 Mg at 2.14 Å
O ×1 at 0.1027 0.6489 0.2694; neighbours 1 Li at 1.91 Å, 1 Mg at 1.97 Å, 1 Sn at 2.04 Å
O ×1 at 0.3084 0.8622 0.7688; neighbours 1 Li at 1.93 Å, 1 Sn at 2.00 Å, 2 Mg at 2.00–2.04 Å
O ×1 at 0.1495 0.1316 0.2783; neighbours 1 Li at 1.95 Å, 2 Mg at 1.99–2.12 Å, 1 Sn at 2.07 Å
O ×1 at 0.7826 0.3300 0.7761; neighbours 1 Li at 1.95 Å, 2 Mg at 2.04–2.36 Å, 1 Sn at 2.07 Å
O ×1 at 0.8377 0.8095 0.8128; neighbours 2 Mg at 2.09–2.19 Å, 1 Sn at 2.25 Å
O ×1 at 0.0094 0.9740 0.0014; neighbours 1 Li at 1.86 Å, 3 Mg at 1.99–2.07 Å
O ×1 at 0.0159 0.0158 0.4699; neighbours 1 Li at 1.87 Å, 3 Mg at 1.95–1.99 Å
Volume 154.8 Å³ per formula unit, formation energy -2831 kJ/mol